# Relaxed crystal structures (computed, from a machine-learned potential, ±0.05 eV/atom)

CsCdF3
Space group Pm-3m (No. 221), 5 atoms in the conventional cell
Cell: a = 4.439 Å
Cs ×1; neighbours 12 F at 3.14 Å
Cd ×1; neighbours 6 F at 2.22 Å
F ×3; neighbours 2 Cd at 2.22 Å, 4 Cs at 3.14 Å
Volume 87.5 Å³ per formula unit, formation energy -2.712 eV/atom
Same arrangement of atoms: SrPdH3, CsAuBr3, MgAlO3, CsPdCl3

Er4RhIn
Space group F-43m (No. 216), 96 atoms in the conventional cell
Cell: a = 13.393 Å
Er ×24; neighbours 2 Rh at 2.77 Å, 2 In at 3.41 Å, 10 Er at 3.54–3.62 Å
Er ×24; neighbours 2 In at 3.17 Å, 2 Rh at 3.42 Å, 10 Er at 3.42–3.55 Å
Er ×16; neighbours 3 Rh at 2.79 Å, 3 In at 3.37 Å, 9 Er at 3.42–3.80 Å
In ×16; neighbours 3 In at 3.15 Å, 9 Er at 3.17–3.41 Å
Rh ×16; neighbours 9 Er at 2.77–3.42 Å
Volume 150.1 Å³ per formula unit, formation energy -0.594 eV/atom
Same arrangement of atoms: Er4PtCd, MgEr4Co, MgLa4Ni, Nd4NiCd

MgFe4O4F4
Space group Cm (No. 8), 26 atoms in the conventional cell
Cell: a = 19.011 Å, b = 3.086 Å, c = 5.080 Å, β = 98.96 °
Mg ×2; neighbours 2 F at 1.91–2.01 Å, 4 O at 2.02–2.19 Å
Fe ×2; neighbours 3 O at 1.88–1.97 Å, 3 F at 2.01–2.23 Å
Fe ×2; neighbours 2 O at 1.95–2.01 Å, 4 F at 2.13 Å
Fe ×2; neighbours 3 O at 1.84–1.86 Å, 1 F at 1.95 Å
Fe ×2; neighbours 3 O at 1.95–2.11 Å, 3 F at 2.14–2.25 Å
O ×2; neighbours 3 Fe at 1.88–1.95 Å
O ×2; neighbours 3 Fe at 1.86–1.97 Å
O ×2; neighbours 3 Fe at 1.95–2.11 Å, 2 Mg at 2.19 Å
O ×2; neighbours 2 Fe at 1.84–2.01 Å, 2 Mg at 2.02 Å
F ×2; neighbours 1 Mg at 1.91 Å, 2 Fe at 2.13 Å
F ×2; neighbours 3 Fe at 2.01–2.14 Å
F ×2; neighbours 3 Fe at 1.95–2.23 Å
F ×2; neighbours 1 Mg at 2.01 Å, 3 Fe at 2.14–2.25 Å
Volume 147.2 Å³ per formula unit, formation energy -2.194 eV/atom